## TC5IO5 in Cmcm (No. 63): T = Mn, Tc and Re (calculated, machine-learned potential, ±0.03 eV per atom)

- MnC5IO5: a 7.392 Å, b 10.687 Å, c 10.486 Å, T–C distance 1.83 Å, energy of formation -9.68 eV per formula unit
- TcC5IO5: a 7.530 Å, b 10.899 Å, c 10.584 Å, T–C distance 1.94 Å, energy of formation -9.75 eV per formula unit
- ReC5IO5: a 7.505 Å, b 10.894 Å, c 10.541 Å, T–C distance 1.94 Å, energy of formation -9.44 eV per formula unit

## MnZ in P6_3mc (No. 186): Z = O, S and Se (±3 kJ/mol per atom)

- MnO: a 3.401 Å, c 5.363 Å, volume per formula unit 26.9 Å³, energy of formation -385 kJ/mol
- MnS: a 3.989 Å, c 6.432 Å, volume per formula unit 44.3 Å³, energy of formation -216 kJ/mol
- MnSe: a 4.182 Å, c 6.772 Å, volume per formula unit 51.3 Å³, energy of formation -183 kJ/mol

## MnRh2Q in P4/mmm (No. 123): Q = Al, Ga and In (±0.05 eV per atom)

- MnRh2Al: a 2.991 Å, c 6.058 Å, Q–Rh distance 2.56 Å, formation energy from the elements -3.02 eV per formula unit
- MnRh2Ga: a 3.013 Å, c 6.030 Å, Q–Rh distance 2.58 Å, formation energy from the elements -2.46 eV per formula unit
- MnRh2In: a 3.117 Å, c 6.176 Å, Q–Rh distance 2.72 Å, formation energy from the elements -1.84 eV per formula unit